Crystal structures (calculated, machine-learned potential, ±1.2 kcal/mol per atom)

### CsNdP4O12
Space group P2_1/c (No. 14), 72 atoms in the conventional cell
Cell: a = 10.404 Å, b = 9.010 Å, c = 12.954 Å, β = 124.13 °
Cs ×4; neighbours 14 O at 3.06–3.94 Å
Nd ×4; neighbours 8 O at 2.37–2.49 Å
P ×4; neighbours 4 O at 1.48–1.61 Å
P ×4; neighbours 4 O at 1.48–1.60 Å
P ×4; neighbours 4 O at 1.48–1.60 Å
P ×4; neighbours 4 O at 1.48–1.60 Å
O ×4; neighbours 1 P at 1.48 Å, 1 Nd at 2.39 Å, 1 Cs at 3.06 Å
O ×4; neighbours 1 P at 1.48 Å, 1 Nd at 2.41 Å, 1 Cs at 3.18 Å
O ×4; neighbours 2 P at 1.59 Å, 1 Cs at 3.51 Å
O ×4; neighbours 1 P at 1.48 Å, 1 Nd at 2.49 Å, 2 Cs at 3.44–3.94 Å
O ×4; neighbours 1 P at 1.48 Å, 1 Nd at 2.44 Å, 1 Cs at 3.09 Å
O ×4; neighbours 2 P at 1.60 Å
O ×4; neighbours 1 P at 1.49 Å, 1 Nd at 2.47 Å, 2 Cs at 3.09–3.72 Å
O ×4; neighbours 1 P at 1.48 Å, 1 Nd at 2.44 Å, 2 Cs at 3.36–3.53 Å
O ×4; neighbours 2 P at 1.60 Å, 1 Cs at 3.35 Å
O ×4; neighbours 1 P at 1.48 Å, 1 Nd at 2.43 Å, 1 Cs at 3.07 Å
O ×4; neighbours 2 P at 1.60 Å, 1 Cs at 3.25 Å
O ×4; neighbours 1 P at 1.48 Å, 1 Nd at 2.37 Å, 1 Cs at 3.90 Å
Volume 251.3 Å³ per formula unit, formation energy -1158 kcal/mol

---

### LiMg4AlMo6O24
Space group P1 (No. 1), 36 atoms in the conventional cell
Cell: a = 6.887 Å, b = 8.220 Å, c = 9.679 Å, α = 95.89 °, β = 107.67 °, γ = 101.70 °
Li ×1; neighbours 5 O at 1.96–2.17 Å
Mg ×1; neighbours 6 O at 1.97–2.26 Å
Mg ×1; neighbours 6 O at 2.00–2.09 Å
Mg ×1; neighbours 6 O at 2.00–2.17 Å
Mg ×1; neighbours 6 O at 2.04–2.12 Å
Al ×1; neighbours 5 O at 1.78–1.95 Å
Mo ×1; neighbours 4 O at 1.72–1.87 Å
Mo ×1; neighbours 4 O at 1.74–1.82 Å
Mo ×1; neighbours 4 O at 1.73–1.80 Å
Mo ×1; neighbours 5 O at 1.70–2.72 Å
Mo ×1; neighbours 5 O at 1.73–2.75 Å
Mo ×1; neighbours 5 O at 1.72–2.64 Å
O ×1; neighbours 1 Mo at 1.75 Å, 1 Mg at 2.04 Å
O ×1; neighbours 2 Mo at 1.75–2.72 Å, 1 Mg at 2.04 Å
O ×1; neighbours 2 Mo at 1.80–2.75 Å, 1 Mg at 2.00 Å, 1 Li at 2.09 Å
O ×1; neighbours 2 Mo at 1.86–2.64 Å, 1 Al at 1.95 Å, 1 Mg at 2.09 Å
O ×1; neighbours 1 Mo at 1.72 Å, 1 Li at 1.96 Å
O ×1; neighbours 1 Al at 1.78 Å, 1 Mo at 1.82 Å
O ×1; neighbours 1 Mo at 1.74 Å, 1 Mg at 2.08 Å
O ×1; neighbours 1 Mo at 1.75 Å, 1 Mg at 2.10 Å
O ×1; neighbours 1 Mo at 1.74 Å, 1 Mg at 1.99 Å
O ×1; neighbours 1 Mo at 1.71 Å, 1 Mg at 2.09 Å
O ×1; neighbours 1 Mo at 1.73 Å, 1 Mg at 2.01 Å
O ×1; neighbours 1 Mo at 1.70 Å, 1 Mg at 2.12 Å
O ×1; neighbours 1 Mo at 1.81 Å, 2 Mg at 1.97–2.09 Å
O ×1; neighbours 1 Mo at 1.77 Å, 2 Mg at 2.04–2.26 Å
O ×1; neighbours 1 Mo at 1.75 Å, 1 Mg at 2.01 Å
O ×1; neighbours 1 Mo at 1.74 Å, 1 Mg at 2.05 Å
O ×1; neighbours 1 Al at 1.80 Å, 1 Mo at 1.87 Å, 1 Mg at 2.10 Å
O ×1; neighbours 1 Mo at 1.76 Å, 1 Mg at 2.09 Å, 1 Li at 2.17 Å
O ×1; neighbours 1 Mo at 1.77 Å, 1 Li at 2.00 Å, 1 Mg at 2.05 Å
O ×1; neighbours 1 Mo at 1.83 Å, 1 Al at 1.87 Å, 1 Mg at 2.17 Å
O ×1; neighbours 1 Mo at 1.73 Å, 1 Mg at 2.00 Å
O ×1; neighbours 1 Mo at 1.72 Å, 1 Mg at 2.10 Å
O ×1; neighbours 1 Mo at 1.77 Å, 1 Mg at 2.04 Å, 1 Li at 2.04 Å
O ×1; neighbours 1 Al at 1.84 Å, 1 Mo at 1.84 Å, 1 Mg at 2.06 Å
Volume 503.3 Å³ per formula unit, formation energy -2000 kcal/mol

---

### Y2AgAl
Space group Fm-3m (No. 225), 16 atoms in the conventional cell
Cell: a = 7.240 Å
Y ×8; neighbours 4 Ag at 3.14 Å, 4 Al at 3.14 Å, 6 Y at 3.62 Å
Al ×4; neighbours 8 Y at 3.14 Å
Ag ×4; neighbours 8 Y at 3.14 Å
Volume 94.9 Å³ per formula unit, formation energy -36 kcal/mol

---

### Ca11Sn3C8
Space group P2_1/c (No. 14), 88 atoms in the conventional cell
Cell: a = 13.135 Å, b = 10.644 Å, c = 14.146 Å, β = 105.64 °
Ca ×4; neighbours 2 C at 2.50–2.53 Å, 3 Sn at 3.32–3.74 Å, 9 Ca at 3.48–4.24 Å
Ca ×4; neighbours 2 C at 2.50–2.54 Å, 3 Sn at 3.27–3.61 Å, 9 Ca at 3.51–4.17 Å
Ca ×4; neighbours 3 C at 2.53–2.89 Å, 3 Sn at 3.20–3.75 Å, 9 Ca at 3.48–4.34 Å
Ca ×4; neighbours 6 C at 2.46–2.86 Å, 3 Sn at 3.33–3.49 Å, 8 Ca at 3.51–4.19 Å
Ca ×4; neighbours 4 C at 2.44–2.92 Å, 3 Sn at 3.18–3.63 Å, 10 Ca at 3.45–4.24 Å
Ca ×4; neighbours 3 C at 2.44–2.74 Å, 3 Sn at 3.21–3.60 Å, 10 Ca at 3.49–4.17 Å
Ca ×4; neighbours 5 C at 2.46–2.92 Å, 2 Sn at 3.13–3.17 Å, 9 Ca at 3.43–4.16 Å
Ca ×4; neighbours 3 C at 2.60–2.88 Å, 3 Sn at 3.42–3.62 Å, 10 Ca at 3.44–4.40 Å
Ca ×4; neighbours 4 C at 2.45–2.87 Å, 2 Sn at 3.27–3.81 Å, 8 Ca at 3.39–3.62 Å
Ca ×4; neighbours 3 C at 2.59–2.95 Å, 3 Sn at 3.39–3.52 Å, 10 Ca at 3.46–4.39 Å
Ca ×4; neighbours 5 C at 2.47–3.09 Å, 2 Sn at 3.14–3.18 Å, 9 Ca at 3.39–4.30 Å
Sn ×4; neighbours 10 Ca at 3.14–3.75 Å
Sn ×4; neighbours 10 Ca at 3.13–3.74 Å
Sn ×4; neighbours 10 Ca at 3.17–3.81 Å
C ×4; neighbours 1 C at 1.32 Å, 6 Ca at 2.45–2.83 Å
C ×4; neighbours 2 C at 1.32 Å, 3 Ca at 2.44–2.47 Å
C ×4; neighbours 1 C at 1.32 Å, 6 Ca at 2.50–2.91 Å
C ×4; neighbours 1 C at 1.32 Å, 6 Ca at 2.53–2.88 Å
C ×4; neighbours 2 C at 1.32 Å, 3 Ca at 2.44–2.49 Å
C ×4; neighbours 1 C at 1.32 Å, 6 Ca at 2.46–2.86 Å
C ×4; neighbours 1 C at 1.26 Å, 6 Ca at 2.75–3.09 Å
C ×4; neighbours 1 C at 1.26 Å, 4 Ca at 2.56–2.92 Å
Volume 476.1 Å³ per formula unit, formation energy -218 kcal/mol

---

### Li13Co15O28
Space group P-1 (No. 2), 56 atoms in the conventional cell
Cell: a = 7.451 Å, b = 8.024 Å, c = 8.491 Å, α = 102.94 °, β = 104.49 °, γ = 105.42 °
Li ×2; neighbours 6 O at 2.03–2.17 Å
Li ×2; neighbours 6 O at 2.03–2.17 Å
Li ×2; neighbours 6 O at 1.96–2.12 Å
Li ×2; neighbours 6 O at 2.06–2.15 Å
Li ×2; neighbours 6 O at 2.08–2.12 Å
Li ×2; neighbours 6 O at 1.96–2.12 Å
Li ×1; neighbours 6 O at 2.08–2.10 Å
Co ×1; neighbours 6 O at 1.97–2.10 Å
Co ×1; neighbours 6 O at 2.05 Å
Co ×2; neighbours 6 O at 1.90–1.93 Å
Co ×2; neighbours 6 O at 1.90–1.93 Å
Co ×2; neighbours 6 O at 1.92 Å
Co ×2; neighbours 6 O at 1.91–1.92 Å
Co ×2; neighbours 6 O at 1.90–1.93 Å
Co ×2; neighbours 6 O at 1.90–1.92 Å
Co ×1; neighbours 6 O at 1.92 Å
O ×2; neighbours 4 Co at 1.93–2.06 Å, 2 Li at 2.15–2.16 Å
O ×2; neighbours 3 Co at 1.90–2.05 Å, 3 Li at 1.96–2.08 Å
O ×2; neighbours 4 Co at 1.92–2.10 Å, 2 Li at 2.15–2.17 Å
O ×2; neighbours 4 Co at 1.92–2.10 Å, 2 Li at 2.15–2.17 Å
O ×2; neighbours 3 Co at 1.91–2.05 Å, 3 Li at 1.96–2.09 Å
O ×2; neighbours 3 Co at 1.90 Å, 3 Li at 2.09–2.11 Å
O ×2; neighbours 3 Co at 1.92 Å, 3 Li at 2.07–2.11 Å
O ×2; neighbours 3 Co at 1.91 Å, 3 Li at 2.05–2.12 Å
O ×2; neighbours 3 Co at 1.92 Å, 3 Li at 2.06–2.10 Å
O ×2; neighbours 3 Co at 1.92 Å, 3 Li at 2.07 Å
O ×2; neighbours 3 Co at 1.90–1.92 Å, 3 Li at 2.08–2.09 Å
O ×2; neighbours 3 Co at 1.91 Å, 3 Li at 2.06–2.12 Å
O ×2; neighbours 3 Co at 1.91 Å, 3 Li at 2.10–2.12 Å
O ×2; neighbours 3 Co at 1.90 Å, 3 Li at 2.09 Å
Volume 450.3 Å³ per formula unit, formation energy -2210 kcal/mol

---

### Ta2B
Space group I4/mcm (No. 140), 12 atoms in the conventional cell
Cell: a = 5.770 Å, c = 4.871 Å
Ta ×8; neighbours 4 B at 2.47 Å, 11 Ta at 2.72–3.10 Å
B ×4; neighbours 8 Ta at 2.47 Å
Volume 40.5 Å³ per formula unit, formation energy -41 kcal/mol